## Crystal structures (computed, ±0.7 kcal/mol per atom)

SrCa7Mn6Al2O20
Space group P1 (No. 1), 36 atoms in the conventional cell
Cell: a = 7.520 Å, b = 7.573 Å, c = 7.597 Å, α = 89.81 °, β = 89.99 °, γ = 89.95 °
Sr ×1 at 0.2436 0.2594 0.2654; neighbours 12 O at 2.63–3.17 Å
Ca ×1 at 0.7444 0.2336 0.2424; neighbours 9 O at 2.33–3.02 Å
Ca ×1 at 0.2426 0.2884 0.7378; neighbours 10 O at 2.34–3.11 Å
Ca ×1 at 0.7416 0.2047 0.7478; neighbours 9 O at 2.34–2.99 Å
Ca ×1 at 0.2420 0.7425 0.2735; neighbours 9 O at 2.37–2.98 Å
Ca ×1 at 0.7426 0.7516 0.2621; neighbours 8 O at 2.30–2.66 Å
Ca ×1 at 0.2433 0.7350 0.7325; neighbours 10 O at 2.38–3.14 Å
Ca ×1 at 0.7433 0.7329 0.7348; neighbours 8 O at 2.26–2.93 Å
Mn ×1 at 0.9886 0.9820 0.5069; neighbours 6 O at 1.89–2.41 Å
Mn ×1 at 0.4968 0.9816 0.5065; neighbours 6 O at 1.89–2.41 Å
Mn ×1 at 0.9771 0.4972 0.0064; neighbours 5 O at 1.90–2.03 Å
Mn ×1 at 0.5100 0.4966 0.0069; neighbours 5 O at 1.90–2.03 Å
Mn ×1 at 0.9881 0.4913 0.5041; neighbours 5 O at 1.85–1.94 Å
Mn ×1 at 0.4983 0.4908 0.5042; neighbours 5 O at 1.85–1.94 Å
Al ×1 at 0.0204 0.0276 0.9888; neighbours 4 O at 1.73 Å
Al ×1 at 0.4653 0.0267 0.9896; neighbours 4 O at 1.73 Å
O ×1 at 0.2427 0.9524 0.5062; neighbours 2 Mn at 1.92 Å, 3 Ca at 2.38–3.10 Å, 1 Sr at 2.95 Å
O ×1 at 0.7427 0.0222 0.4773; neighbours 2 Mn at 1.89 Å, 4 Ca at 2.39–2.93 Å
O ×1 at 0.2435 0.5370 0.0213; neighbours 2 Mn at 2.03 Å, 3 Ca at 2.47–2.87 Å, 1 Sr at 2.80 Å
O ×1 at 0.7433 0.5990 0.0012; neighbours 2 Mn at 1.92 Å, 2 Ca at 2.26–2.30 Å
O ×1 at 0.2433 0.5202 0.4932; neighbours 2 Mn at 1.93 Å, 3 Ca at 2.37–2.55 Å, 1 Sr at 2.63 Å
O ×1 at 0.9266 0.2374 0.9931; neighbours 1 Al at 1.74 Å, 1 Mn at 2.01 Å, 3 Ca at 2.34–3.09 Å, 1 Sr at 3.16 Å
O ×1 at 0.5594 0.2361 0.9961; neighbours 1 Al at 1.74 Å, 1 Mn at 2.01 Å, 3 Ca at 2.33–3.11 Å, 1 Sr at 3.14 Å
O ×1 at 0.0077 0.2366 0.5255; neighbours 2 Mn at 1.94 Å, 3 Ca at 2.43–2.92 Å, 1 Sr at 2.66 Å
O ×1 at 0.4771 0.2360 0.5250; neighbours 2 Mn at 1.94 Å, 3 Ca at 2.43–2.94 Å, 1 Sr at 2.65 Å
O ×1 at 0.2429 0.0782 0.9641; neighbours 2 Al at 1.73 Å, 2 Ca at 2.34–3.14 Å, 1 Sr at 2.67 Å
O ×1 at 0.9462 0.7315 0.4929; neighbours 2 Mn at 1.85–1.93 Å, 4 Ca at 2.33–2.88 Å
O ×1 at 0.5400 0.7311 0.4945; neighbours 2 Mn at 1.85–1.93 Å, 4 Ca at 2.34–2.87 Å
O ×1 at 0.9922 0.9315 0.1943; neighbours 1 Al at 1.73 Å, 3 Ca at 2.38–2.97 Å, 1 Mn at 2.41 Å, 1 Sr at 3.17 Å
O ×1 at 0.4916 0.9287 0.1945; neighbours 1 Al at 1.73 Å, 3 Ca at 2.37–3.02 Å, 1 Mn at 2.41 Å, 1 Sr at 3.17 Å
O ×1 at 0.9587 0.9337 0.7908; neighbours 1 Al at 1.73 Å, 1 Mn at 2.20 Å, 3 Ca at 2.26–2.65 Å
O ×1 at 0.5278 0.9342 0.7911; neighbours 1 Al at 1.73 Å, 1 Mn at 2.20 Å, 3 Ca at 2.27–2.66 Å
O ×1 at 0.9571 0.4728 0.2573; neighbours 2 Mn at 1.90–1.92 Å, 3 Ca at 2.42–2.96 Å, 1 Sr at 2.69 Å
O ×1 at 0.5308 0.4731 0.2577; neighbours 2 Mn at 1.89–1.92 Å, 3 Ca at 2.43–2.98 Å, 1 Sr at 2.70 Å
O ×1 at 0.9932 0.5095 0.7571; neighbours 2 Mn at 1.90–1.93 Å, 4 Ca at 2.52–2.99 Å
O ×1 at 0.4950 0.5067 0.7573; neighbours 2 Mn at 1.90–1.93 Å, 4 Ca at 2.52–2.94 Å
Volume 432.7 Å³ per formula unit, formation energy -2308 kcal/mol

---

SrCa7Mn6Al2O20
Space group P1 (No. 1), 144 atoms in the conventional cell
Cell: a = 10.608 Å, b = 10.626 Å, c = 15.275 Å, α = 90.36 °, β = 90.01 °, γ = 90.83 °
Sr: neighbours 8 to 11 O at 2.44–3.08 Å
Ca: neighbours 7 to 11 O at 2.26–3.14 Å
Mn: neighbours 4 to 6 O at 1.81–2.32 Å
Al: neighbours 4 to 6 O at 1.72–2.14 Å
O: neighbours 0 to 2 Al at 1.72–2.14 Å, 1 to 4 Ca at 2.26–3.14 Å, 0 to 3 Sr at 2.44–3.08 Å, 0 to 2 Mn at 1.81–2.32 Å
Volume 430.4 Å³ per formula unit, formation energy -2288 kcal/mol

---

Sr2Ca14Mn14Al2O41
Space group P1 (No. 1), 146 atoms in the conventional cell
Cell: a = 10.818 Å, b = 10.839 Å, c = 15.021 Å, α = 90.13 °, β = 90.02 °, γ = 91.01 °
Sr: neighbours 9 to 11 O at 2.44–3.35 Å
Ca: neighbours 6 to 11 O at 2.22–3.14 Å
Mn: neighbours 4 to 6 O at 1.81–2.52 Å
Al: neighbours 4 to 5 O at 1.73–1.98 Å
O: neighbours 1 to 2 Mn at 1.81–2.52 Å, 0 to 4 Ca at 2.22–3.14 Å, 0 to 3 Sr at 2.44–3.35 Å, 0 to 1 Al at 1.73–1.98 Å
Volume 880.5 Å³ per formula unit, formation energy -4435 kcal/mol

---

SrCa7Mn6Al2O22
Space group P1 (No. 1), 38 atoms in the conventional cell
Cell: a = 7.470 Å, b = 7.484 Å, c = 7.509 Å, α = 90.42 °, β = 90.23 °, γ = 90.15 °
Sr ×1 at 0.2444 0.2441 0.7655; neighbours 12 O at 2.50–3.30 Å
Ca ×1 at 0.2836 0.2559 0.2558; neighbours 9 O at 2.31–3.07 Å
Ca ×1 at 0.7423 0.2364 0.7667; neighbours 10 O at 2.32–3.02 Å
Ca ×1 at 0.7570 0.2559 0.2471; neighbours 11 O at 2.31–2.97 Å
Ca ×1 at 0.2436 0.7442 0.7582; neighbours 9 O at 2.31–2.96 Å
Ca ×1 at 0.2254 0.7415 0.2358; neighbours 10 O at 2.31–3.09 Å
Ca ×1 at 0.7335 0.7460 0.7583; neighbours 10 O at 2.26–2.93 Å
Ca ×1 at 0.7231 0.7409 0.2221; neighbours 9 O at 2.30–2.88 Å
Mn ×1 at 0.4923 0.9938 0.0072; neighbours 6 O at 1.84–1.96 Å
Mn ×1 at 0.4858 0.9864 0.5042; neighbours 5 O at 1.89–1.99 Å
Mn ×1 at 0.9921 0.5022 0.9991; neighbours 6 O at 1.88–1.96 Å
Mn ×1 at 0.0028 0.4887 0.4974; neighbours 5 O at 1.90–1.94 Å
Mn ×1 at 0.4928 0.4965 0.0011; neighbours 6 O at 1.87–1.93 Å
Mn ×1 at 0.5061 0.4992 0.5036; neighbours 6 O at 1.89–1.94 Å
Al ×1 at 0.9822 0.9928 0.0334; neighbours 5 O at 1.82–1.89 Å
Al ×1 at 0.0187 0.0130 0.4795; neighbours 4 O at 1.71–1.74 Å
O ×1 at 0.4780 0.9646 0.7581; neighbours 2 Mn at 1.88–1.92 Å, 3 Ca at 2.40–2.83 Å, 1 Sr at 2.73 Å
O ×1 at 0.5218 0.0269 0.2584; neighbours 2 Mn at 1.89–1.91 Å, 4 Ca at 2.45–3.08 Å
O ×1 at 0.0312 0.4997 0.7485; neighbours 2 Mn at 1.90 Å, 3 Ca at 2.42–2.92 Å, 1 Sr at 2.50 Å
O ×1 at 0.9588 0.5357 0.2505; neighbours 2 Mn at 1.92 Å, 3 Ca at 2.35–2.58 Å
O ×1 at 0.4626 0.5261 0.7554; neighbours 2 Mn at 1.87–1.93 Å, 3 Ca at 2.31–3.02 Å, 1 Sr at 2.66 Å
O ×1 at 0.5339 0.4686 0.2538; neighbours 2 Mn at 1.90–1.93 Å, 4 Ca at 2.31–3.09 Å
O ×1 at 0.9590 0.2420 0.0040; neighbours 1 Al at 1.89 Å, 1 Mn at 1.96 Å, 3 Ca at 2.38–3.07 Å, 1 Sr at 2.79 Å
O ×1 at 0.0475 0.2391 0.4542; neighbours 1 Al at 1.72 Å, 1 Mn at 1.92 Å, 2 Ca at 2.32–2.67 Å, 1 Sr at 2.76 Å
O ×1 at 0.5177 0.2468 0.9797; neighbours 2 Mn at 1.88–1.92 Å, 3 Ca at 2.32–2.72 Å, 1 Sr at 2.59 Å
O ×1 at 0.4809 0.2422 0.5303; neighbours 2 Mn at 1.92–1.94 Å, 1 Sr at 2.50 Å, 3 Ca at 2.53–2.97 Å
O ×1 at 0.0197 0.7513 0.9794; neighbours 1 Al at 1.87 Å, 1 Mn at 1.88 Å, 4 Ca at 2.36–2.88 Å
O ×1 at 0.9421 0.9541 0.2684; neighbours 2 Al at 1.74–1.82 Å, 3 Ca at 2.31–2.66 Å
O ×1 at 0.4609 0.7448 0.0373; neighbours 2 Mn at 1.89 Å, 4 Ca at 2.31–2.93 Å
O ×1 at 0.5667 0.7460 0.4859; neighbours 2 Mn at 1.90 Å, 2 Ca at 2.30–2.39 Å
O ×1 at 0.2329 0.0214 0.0272; neighbours 1 Al at 1.89 Å, 1 Mn at 1.96 Å, 3 Ca at 2.47–2.89 Å, 1 Sr at 2.59 Å
O ×1 at 0.2281 0.9176 0.4972; neighbours 1 Al at 1.73 Å, 1 Mn at 1.99 Å, 2 Ca at 2.36 Å, 1 Sr at 3.16 Å
O ×1 at 0.7366 0.9655 0.9898; neighbours 1 Mn at 1.84 Å, 1 Al at 1.87 Å, 4 Ca at 2.38–2.90 Å
O ×1 at 0.9014 0.9806 0.6716; neighbours 1 Al at 1.71 Å, 2 Ca at 2.26–2.36 Å, 1 Sr at 3.30 Å
O ×1 at 0.2426 0.4694 0.0388; neighbours 2 Mn at 1.90 Å, 3 Ca at 2.31–2.96 Å, 1 Sr at 2.65 Å
O ×1 at 0.2561 0.5362 0.4676; neighbours 2 Mn at 1.91–1.94 Å, 3 Ca at 2.34–2.67 Å, 1 Sr at 3.14 Å
O ×1 at 0.7419 0.5243 0.9697; neighbours 2 Mn at 1.89 Å, 4 Ca at 2.31–2.91 Å
O ×1 at 0.7540 0.4595 0.5394; neighbours 2 Mn at 1.89 Å, 3 Ca at 2.40–2.70 Å
Volume 419.8 Å³ per formula unit, formation energy -2396 kcal/mol


## Crystal structures (±1.2 kcal/mol per atom)

### Ca2AlMoO5
Space group Cc (No. 9), 36 atoms in the conventional cell
Cell: a = 15.229 Å, b = 5.735 Å, c = 5.569 Å, β = 110.65 °
Ca ×4 at 0.3631 0.2795 0.0673
Ca ×4 at 0.1359 0.7729 0.4279
Al ×4 at 0.0029 0.3235 0.2928
Mo ×4 at 0.2504 0.2487 0.4962
O ×4 at 0.0051 0.4231 0.6046
O ×4 at 0.3984 0.3333 0.6730
O ×4 at 0.1022 0.1607 0.3151
O ×4 at 0.2282 0.5442 0.2712
O ×4 at 0.2735 0.0459 0.2208
Volume 113.8 Å³ per formula unit, formation energy -596 kcal/mol

### Ca4Al6MoO16
Space group I-4 (No. 82), 54 atoms in the conventional cell
Cell: a = 9.221 Å, c = 9.427 Å
Ca ×8 at 0.7134 0.7500 0.5169
Al ×8 at 0.2524 0.5161 0.7563
Al ×2 at 0.5000 0.5000 0.5000
Al ×2 at 0.0000 0.0000 0.5000
Mo ×2 at 0.5000 0.0000 0.7500
O ×8 at 0.1571 0.0146 0.0971
O ×8 at 0.9311 0.8504 0.5942
O ×8 at 0.1676 0.3515 0.7914
O ×8 at 0.8448 0.4838 0.3583
Volume 400.8 Å³ per formula unit, formation energy -2032 kcal/mol

### Ca3Al2N4
Space group P2_1/c (No. 14), 36 atoms in the conventional cell
Cell: a = 9.531 Å, b = 5.780 Å, c = 9.513 Å, β = 111.61 °
Ca ×4 at 0.0341 0.3457 0.1704
Ca ×4 at 0.5508 0.5953 0.1851
Ca ×4 at 0.6832 0.3801 0.5996
Al ×4 at 0.7587 0.8569 0.5116
Al ×4 at 0.1193 0.8892 0.1089
N ×4 at 0.4379 0.2628 0.5631
N ×4 at 0.1012 0.1008 0.9478
N ×4 at 0.8014 0.5105 0.2019
N ×4 at 0.7964 0.0984 0.3941
Volume 121.8 Å³ per formula unit, formation energy -264 kcal/mol

### Ca3Al2N4
Space group C2/c (No. 15), 36 atoms in the conventional cell
Cell: a = 10.550 Å, b = 8.224 Å, c = 5.484 Å, β = 92.04 °
Ca ×8 at 0.6160 0.3627 0.5443
Ca ×4 at 0.5000 0.8991 0.7500
Al ×8 at 0.7043 0.1189 0.9116
N ×8 at 0.6222 0.3198 0.0203
N ×8 at 0.6625 0.9264 0.0811
Volume 118.9 Å³ per formula unit, formation energy -264 kcal/mol

### Ca3Al3N5
Space group P-1 (No. 2), 22 atoms in the conventional cell
Cell: a = 5.620 Å, b = 6.904 Å, c = 8.280 Å, α = 108.31 °, β = 104.53 °, γ = 95.83 °
Ca ×2 at 0.8107 0.4227 0.6063
Ca ×2 at 0.6671 0.8620 0.8823
Ca ×2 at 0.6627 0.6432 0.2007
Al ×2 at 0.9059 0.3147 0.9695
Al ×2 at 0.7061 0.9533 0.5707
Al ×2 at 0.1255 0.8770 0.7106
N ×2 at 0.9646 0.1041 0.7850
N ×2 at 0.8367 0.7096 0.5170
N ×2 at 0.7627 0.5224 0.8979
N ×2 at 0.3874 0.9374 0.6146
N ×2 at 0.2527 0.7763 0.8903
Volume 144.8 Å³ per formula unit, formation energy -340 kcal/mol

### Ca3AlN3
Space group P2_1/c (No. 14), 28 atoms in the conventional cell
Cell: a = 6.869 Å, b = 6.098 Å, c = 9.747 Å, β = 94.03 °
Ca ×4 at 0.3507 0.2812 0.8039
Ca ×4 at 0.6254 0.2899 0.5758
Ca ×4 at 0.9235 0.1434 0.8519
Al ×4 at 0.1606 0.4095 0.0592
N ×4 at 0.6572 0.0683 0.3262
N ×4 at 0.2578 0.1239 0.0276
N ×4 at 0.8988 0.0384 0.6188
Volume 101.8 Å³ per formula unit, formation energy -182 kcal/mol

### Ca5Al2Si2N8
Space group Pbcn (No. 60), 68 atoms in the conventional cell
Cell: a = 9.207 Å, b = 6.141 Å, c = 15.415 Å
Ca ×8 at 0.8021 0.8295 0.1033
Ca ×4 at 0.5000 0.6385 0.2500
Ca ×8 at 0.8589 0.8726 0.4249
Al ×8 at 0.8549 0.5888 0.2629
Si ×8 at 0.5061 0.9059 0.0707
N ×8 at 0.5466 0.6408 0.0903
N ×8 at 0.6412 0.9861 0.4949
N ×8 at 0.7752 0.8631 0.2672
N ×8 at 0.9813 0.5732 0.1613
Volume 217.9 Å³ per formula unit, formation energy -535 kcal/mol

### NaCa2Al
Space group P4/mmm (No. 123), 4 atoms in the conventional cell
Cell: a = 5.561 Å, c = 3.881 Å
Na ×1 at 0.5000 0.5000 0.0000
Ca ×2 at 0.5000 0.0000 0.5000
Al ×1 at 0.0000 0.0000 0.0000
Volume 120.0 Å³ per formula unit, formation energy -1 kcal/mol